Crystal structures (calculated, ±1.2 kcal/mol per atom)

ZnFeH4O2F5
Space group Imma (No. 74), 52 atoms in the conventional cell
Cell: a = 7.446 Å, b = 10.750 Å, c = 6.453 Å
Zn ×4 at 0.5000 0.5000 0.0000; neighbours 2 O at 2.03 Å, 4 F at 2.05 Å
Fe ×4 at 0.2500 0.2500 0.2500; neighbours 6 F at 1.92–1.94 Å
H ×16 at 0.3956 0.5851 0.3774; neighbours 1 O at 0.97 Å
O ×8 at 0.5000 0.9408 0.2989; neighbours 2 H at 0.97 Å, 1 Zn at 2.03 Å
F ×4 at 0.0000 0.2500 0.1663; neighbours 2 Fe at 1.94 Å
F ×16 at 0.2051 0.3765 0.4527; neighbours 1 Fe at 1.92 Å, 1 Zn at 2.05 Å
Volume 129.1 Å³ per formula unit, formation energy -583 kcal/mol

K2HgFeF6
Space group Fm-3m (No. 225), 40 atoms in the conventional cell
Cell: a = 8.737 Å
K ×8 at 0.7500 0.7500 0.2500; neighbours 12 F at 3.10 Å
Fe ×4 at 0.5000 0.5000 0.0000; neighbours 6 F at 1.93 Å
Hg ×4 at 0.5000 0.5000 0.5000; neighbours 6 F at 2.44 Å
F ×24 at 0.5000 0.5000 0.2207; neighbours 1 Fe at 1.93 Å, 1 Hg at 2.44 Å, 4 K at 3.10 Å
Volume 166.7 Å³ per formula unit, formation energy -547 kcal/mol
Same arrangement of atoms: Ca2BiWO6, Cs2AgSbF6, K2AgGaCl6, NaSr2OsO6

Li2HgFeF6
Space group P1 (No. 1), 10 atoms in the conventional cell
Cell: a = 5.184 Å, b = 5.383 Å, c = 5.623 Å, α = 117.66 °, β = 92.47 °, γ = 111.97 °
Li ×1 at 0.8812 0.6944 0.3367; neighbours 4 F at 1.82–2.02 Å
Li ×1 at 0.2628 0.5702 0.9839; neighbours 5 F at 1.89–2.03 Å
Fe ×1 at 0.9737 0.9639 0.9721; neighbours 6 F at 2.02–2.16 Å
Hg ×1 at 0.6170 0.1654 0.6009; neighbours 6 F at 2.16–2.55 Å
F ×1 at 0.0270 0.5514 0.7032; neighbours 1 Li at 1.89 Å, 1 Hg at 2.16 Å, 1 Fe at 2.16 Å
F ×1 at 0.6771 0.7685 0.6073; neighbours 1 Li at 1.87 Å, 1 Fe at 2.05 Å, 1 Hg at 2.29 Å
F ×1 at 0.9074 0.3482 0.0780; neighbours 2 Li at 1.82–2.03 Å, 1 Fe at 2.04 Å, 1 Hg at 2.55 Å
F ×1 at 0.6654 0.8092 0.1532; neighbours 2 Li at 1.90–1.93 Å, 1 Fe at 2.05 Å, 1 Hg at 2.45 Å
F ×1 at 0.2704 0.1737 0.8098; neighbours 1 Li at 1.91 Å, 1 Fe at 2.06 Å, 1 Hg at 2.19 Å
F ×1 at 0.2179 0.9551 0.2548; neighbours 2 Li at 2.02 Å, 1 Fe at 2.02 Å, 1 Hg at 2.28 Å
Volume 124.3 Å³ per formula unit, formation energy -552 kcal/mol

* * *

Crystal structure (±3 kJ/mol per atom)

Na2HgFeF6
Space group Fm-3m (No. 225), 40 atoms in the conventional cell
Cell: a = 8.646 Å
Na ×8 at 0.2500 0.7500 0.2500
Fe ×4 at 0.5000 0.0000 0.0000
Hg ×4 at 0.0000 0.0000 0.0000
F ×24 at 0.0000 0.0000 0.7228
Volume 161.6 Å³ per formula unit, formation energy -2109 kJ/mol